Crystal structures (calculated, machine-learned potential, ±0.07 eV/atom)

PrTe
Space group Fm-3m (No. 225), 8 atoms in the conventional cell
Cell: a = 6.276 Å
Pr ×4 at 0.0000 0.0000 0.5000; neighbours 6 Te at 3.14 Å, 12 Pr at 4.44 Å
Te ×4 at 0.0000 0.0000 0.0000; neighbours 6 Pr at 3.14 Å
Volume 61.8 Å³ per formula unit, formation energy -1.697 eV/atom

PrTe3
Space group Cmcm (No. 63), 16 atoms in the conventional cell
Cell: a = 4.343 Å, b = 25.760 Å, c = 4.344 Å
Pr ×4 at 0.0000 0.3314 0.7500; neighbours 9 Te at 3.21–3.34 Å, 4 Pr at 4.34 Å
Te ×4 at 0.0000 0.0702 0.2500; neighbours 4 Te at 3.07 Å, 2 Pr at 3.34 Å
Te ×4 at 0.5000 0.2954 0.2500; neighbours 5 Pr at 3.21–3.27 Å
Te ×4 at 0.5000 0.0700 0.7500; neighbours 4 Te at 3.07 Å, 2 Pr at 3.34 Å
Volume 121.5 Å³ per formula unit, formation energy -1.176 eV/atom

PrTe
Space group Pm-3m (No. 221), 2 atoms in the conventional cell
Cell: a = 3.827 Å
Pr ×1 at 0.0000 0.0000 0.0000; neighbours 8 Te at 3.31 Å, 6 Pr at 3.83 Å
Te ×1 at 0.5000 0.5000 0.5000; neighbours 8 Pr at 3.31 Å
Volume 56.1 Å³ per formula unit, formation energy -1.607 eV/atom

PrTlTe2
Space group R-3m (No. 166), 12 atoms in the conventional cell
Cell: a = 4.505 Å, c = 24.084 Å
Pr ×3 at 0.0000 0.0000 0.0000; neighbours 6 Te at 3.16 Å, 6 Pr at 4.51 Å
Tl ×3 at 0.3333 0.6667 0.1667; neighbours 6 Te at 3.42 Å
Te ×6 at 0.6667 0.3333 0.0744; neighbours 3 Pr at 3.16 Å, 3 Tl at 3.42 Å
Volume 141.1 Å³ per formula unit, formation energy -1.194 eV/atom

Pr2UTe4
Space group I-42d (No. 122), 28 atoms in the conventional cell
Cell: a = 9.394 Å, c = 9.376 Å
Pr ×8 at 0.1247 0.2500 0.1250; neighbours 8 Te at 3.17–3.33 Å, 4 U at 4.39 Å, 4 Pr at 4.39 Å
U ×4 at 0.5000 0.0000 0.2500; neighbours 8 Te at 3.17–3.31 Å, 8 Pr at 4.39 Å
Te ×16 at 0.8255 0.0753 0.2022; neighbours 2 U at 3.17–3.31 Å, 4 Pr at 3.17–3.33 Å
Volume 206.9 Å³ per formula unit, formation energy -1.516 eV/atom

PrTh
Space group R-3m (No. 166), 6 atoms in the conventional cell
Cell: a = 3.577 Å, c = 17.583 Å
Pr ×3 at 0.6667 0.3333 0.3333; neighbours 6 Pr at 3.58 Å, 12 Th at 3.58–5.06 Å
Th ×3 at 0.0000 0.0000 0.5000; neighbours 6 Th at 3.58 Å, 12 Pr at 3.58–5.06 Å
Volume 64.9 Å³ per formula unit, formation energy 0.007 eV/atom

PrTl3
Space group Pm-3m (No. 221), 4 atoms in the conventional cell
Cell: a = 4.711 Å
Pr ×1 at 0.0000 0.0000 0.0000; neighbours 12 Tl at 3.33 Å, 6 Pr at 4.71 Å
Tl ×3 at 0.0000 0.5000 0.5000; neighbours 8 Tl at 3.33 Å, 4 Pr at 3.33 Å
Volume 104.6 Å³ per formula unit, formation energy -0.496 eV/atom

Pr2Tl
Space group P6_3/mmc (No. 194), 6 atoms in the conventional cell
Cell: a = 5.502 Å, c = 6.829 Å
Pr ×2 at 0.6667 0.3333 0.2500; neighbours 5 Tl at 3.18–3.41 Å, 12 Pr at 3.61–4.66 Å
Pr ×2 at 0.0000 0.0000 0.0000; neighbours 8 Pr at 3.41–3.61 Å, 6 Tl at 3.61 Å
Tl ×2 at 0.6667 0.3333 0.7500; neighbours 11 Pr at 3.18–3.61 Å
Volume 89.5 Å³ per formula unit, formation energy -0.443 eV/atom